## Polymorphs of Mg6VZn (computed, ±7 meV/atom)

A) Amm2, 160.6 Å³ per formula unit, relative energy 3 meV/atom
   Mg: 8 Mg at 3.03–3.07 Å, 2 Zn at 3.05–3.13 Å, 2 V at 3.08–3.10 Å
   Mg: 8 Mg at 2.99–3.19 Å, 2 V at 3.01 Å, 2 Zn at 3.02 Å
   Mg: 2 Zn at 3.00 Å, 10 Mg at 3.02–3.16 Å
   Mg: 2 V at 2.98 Å, 10 Mg at 2.99–3.19 Å
   V: 10 Mg at 2.98–3.10 Å, 2 Zn at 3.05 Å
   Zn: 10 Mg at 3.00–3.13 Å, 2 V at 3.05 Å
B) Amm2, 161.3 Å³ per formula unit, relative energy 0 meV/atom
   Mg: 1 Zn at 2.88 Å, 8 Mg at 2.98–3.20 Å, 2 V at 2.99 Å
   Mg: 10 Mg at 3.03–3.10 Å, 2 Zn at 3.10 Å
   Mg: 8 Mg at 3.00–3.19 Å, 2 V at 3.02–3.15 Å, 2 Zn at 3.04 Å
   Mg: 10 Mg at 3.03–3.10 Å, 2 V at 3.09 Å
   V: 2 Zn at 2.92 Å, 10 Mg at 2.99–3.15 Å
   Zn: 8 Mg at 2.88–3.10 Å, 2 V at 2.92 Å


## Crystal structures (±0.05 eV/atom)

### Zn3V2O11
Space group P-1 (No. 2), 16 atoms in the conventional cell
Cell: a = 5.944 Å, b = 5.973 Å, c = 6.974 Å, α = 89.24 °, β = 89.89 °, γ = 60.19 °
V ×2 at 0.0015 0.9949 0.2522
Zn ×1 at 0.5000 0.5000 0.5000
Zn ×1 at 0.0000 0.5000 0.5000
Zn ×1 at 0.5000 0.0000 0.5000
O ×2 at 0.6664 0.6703 0.6524
O ×2 at 0.8466 0.3042 0.3330
O ×2 at 0.8446 0.8391 0.3374
O ×2 at 0.3139 0.8389 0.3370
O ×2 at 0.6714 0.6477 0.8444
O ×1 at 0.0000 0.0000 0.0000
Volume 214.8 Å³ per formula unit, formation energy -1.496 eV/atom

### Na2Cu2B12O21
Space group C2/c (No. 15), 148 atoms in the conventional cell
Cell: a = 23.289 Å, b = 4.627 Å, c = 17.184 Å, β = 124.92 °
Na ×8 at 0.6374 0.0857 0.9898
Cu ×8 at 0.4518 0.0085 0.8932
B ×8 at 0.5571 0.5479 0.9918
B ×8 at 0.1651 0.7399 0.7937
B ×8 at 0.7527 0.9058 0.1833
B ×8 at 0.1613 0.9353 0.6537
B ×8 at 0.4853 0.5823 0.6725
B ×8 at 0.5870 0.8781 0.7975
O ×8 at 0.6064 0.4032 0.0727
O ×8 at 0.5298 0.4088 0.9069
O ×8 at 0.5369 0.8186 0.9958
O ×8 at 0.6429 0.0650 0.8353
O ×8 at 0.7779 0.0918 0.1457
O ×8 at 0.1316 0.7491 0.6970
O ×8 at 0.6927 0.7613 0.1209
O ×8 at 0.2099 0.1405 0.7223
O ×8 at 0.5492 0.7876 0.7046
O ×8 at 0.5742 0.7793 0.8599
O ×4 at 0.5000 0.4121 0.7500
Volume 379.6 Å³ per formula unit, formation energy -2.516 eV/atom

### TbSmHg2
Space group Fm-3m (No. 225), 16 atoms in the conventional cell
Cell: a = 7.400 Å
Tb ×4 at 0.0000 0.0000 0.5000
Sm ×4 at 0.0000 0.5000 0.5000
Hg ×8 at 0.2500 0.7500 0.2500
Volume 101.3 Å³ per formula unit, formation energy -0.648 eV/atom
Same arrangement of atoms: LaErTl2, HoLuIn2, Be2TiPt, EuCd2In

### CaLaFeVO6
Space group Pc (No. 7), 20 atoms in the conventional cell
Cell: a = 5.449 Å, b = 5.509 Å, c = 9.329 Å, β = 125.60 °
Ca ×2 at 0.7605 0.2079 0.2500
La ×2 at 0.2406 0.7196 0.2495
V ×2 at 0.4978 0.2495 0.4985
Fe ×2 at 0.9988 0.2504 0.0003
O ×2 at 0.3374 0.7387 0.7605
O ×2 at 0.1748 0.5406 0.9600
O ×2 at 0.7517 0.5346 0.5416
O ×2 at 0.6750 0.2348 0.7401
O ×2 at 0.8156 0.0330 0.5356
O ×2 at 0.2479 0.0302 0.9639
Volume 113.8 Å³ per formula unit, formation energy -2.893 eV/atom

### Mo2H2O7
Space group P2_1 (No. 4), 22 atoms in the conventional cell
Cell: a = 7.070 Å, b = 3.772 Å, c = 9.131 Å, β = 99.29 °
Mo ×2 at 0.1845 0.7683 0.9672
Mo ×2 at 0.1673 0.2024 0.4328
H ×2 at 0.3003 0.4782 0.6932
H ×2 at 0.4136 0.2845 0.2713
O ×2 at 0.2770 0.2675 0.6321
O ×2 at 0.3597 0.7524 0.8596
O ×2 at 0.1006 0.2664 0.9603
O ×2 at 0.3110 0.7604 0.1406
O ×2 at 0.1110 0.7422 0.4654
O ×2 at 0.9725 0.7683 0.7404
O ×2 at 0.4012 0.2360 0.3743
Volume 120.2 Å³ per formula unit, formation energy -1.607 eV/atom

### PmNd3
Space group P6_3/mmc (No. 194), 8 atoms in the conventional cell
Cell: a = 7.248 Å, c = 5.832 Å
Pm ×2 at 0.3333 0.6667 0.7500
Nd ×6 at 0.1670 0.3340 0.2500
Volume 132.7 Å³ per formula unit, formation energy 0.017 eV/atom
Same arrangement of atoms: LiLu3, Ba3Bi, NiZn3, MgLu3

### Cs2NaSmF6
Space group Fm-3m (No. 225), 40 atoms in the conventional cell
Cell: a = 9.070 Å
Cs ×8 at 0.7500 0.7500 0.2500
Na ×4 at 0.0000 0.0000 0.5000
Sm ×4 at 0.5000 0.5000 0.0000
F ×24 at 0.7458 0.0000 0.5000
Volume 186.5 Å³ per formula unit, formation energy -3.547 eV/atom
Same arrangement of atoms: K2LiInCl6, Cs2LiDyCl6, Ba2PrRuO6, Cs2TlAsI6

### CH3F3O4S
Space group P2_1/c (No. 14), 48 atoms in the conventional cell
Cell: a = 5.785 Å, b = 9.795 Å, c = 9.486 Å, β = 100.16 °
H ×4 at 0.5321 0.9114 0.6922
H ×4 at 0.6087 0.9515 0.2715
H ×4 at 0.4834 0.9333 0.8556
C ×4 at 0.0285 0.7228 0.5099
S ×4 at 0.7164 0.7335 0.9840
O ×4 at 0.3973 0.1400 0.9877
O ×4 at 0.7041 0.6238 0.0834
O ×4 at 0.6626 0.6946 0.8344
O ×4 at 0.4224 0.5503 0.2525
F ×4 at 0.1050 0.8176 0.1433
F ×4 at 0.8483 0.1695 0.5182
F ×4 at 0.0592 0.8776 0.9210
Volume 132.3 Å³ per formula unit, formation energy -1.382 eV/atom